## Crystal structure (calculated, machine-learned potential, ±0.03 eV/atom)

AgClO4
Space group P2_1/m (No. 11), 12 atoms in the conventional cell
Cell: a = 4.710 Å, b = 5.260 Å, c = 6.388 Å, β = 103.62 °
Ag ×2 at 0.0791 0.2500 0.2566; neighbours 5 O at 2.42–2.72 Å
Cl ×2 at 0.5842 0.7500 0.2317; neighbours 4 O at 1.43–1.45 Å
O ×2 at 0.6568 0.7500 0.0264; neighbours 1 Cl at 1.43 Å, 1 Ag at 2.42 Å
O ×2 at 0.2708 0.7500 0.2014; neighbours 1 Cl at 1.44 Å
O ×4 at 0.7045 0.9731 0.3537; neighbours 1 Cl at 1.45 Å, 2 Ag at 2.48–2.72 Å
Volume 76.9 Å³ per formula unit, formation energy -0.059 eV/atom